## Crystal structures (calculated, ±0.07 eV per atom)

### Sr2Cu2SmGaO7
Space group Ima2 (No. 46), 52 atoms in the conventional cell
Cell: a = 22.753 Å, b = 5.500 Å, c = 5.395 Å
Sr ×8 at 0.1514 0.0168 0.5007; neighbours 9 O at 2.45–3.15 Å
Sm ×4 at 0.5000 0.5000 0.9971; neighbours 8 O at 2.40–2.45 Å
Ga ×4 at 0.2500 0.9291 0.0385; neighbours 4 O at 1.83–1.89 Å
Cu ×8 at 0.0746 0.9991 0.9969; neighbours 5 O at 1.93–2.34 Å
O ×4 at 0.2500 0.6213 0.8854; neighbours 2 Ga at 1.88 Å, 2 Sr at 2.45 Å
O ×8 at 0.0665 0.7505 0.7462; neighbours 2 Cu at 1.93 Å, 2 Sm at 2.45 Å, 2 Sr at 2.76–2.79 Å
O ×8 at 0.0637 0.2483 0.2482; neighbours 2 Cu at 1.94 Å, 2 Sm at 2.40–2.42 Å, 2 Sr at 2.73 Å
O ×8 at 0.1765 0.4542 0.4731; neighbours 1 Ga at 1.83 Å, 1 Cu at 2.34 Å, 4 Sr at 2.48–3.15 Å
Volume 168.8 Å³ per formula unit, formation energy -31.69 eV per formula unit

### UH36B6C6N3
Space group P2_1/c (No. 14), 208 atoms in the conventional cell
Cell: a = 12.204 Å, b = 10.653 Å, c = 14.343 Å, β = 95.91 °
U ×4 at 0.7982 0.0466 0.2038; neighbours 14 H at 2.32–2.60 Å, 2 B at 2.62 Å
B ×4 at 0.7346 0.8283 0.0974; neighbours 3 H at 1.20–1.23 Å, 1 N at 1.58 Å
B ×4 at 0.7843 0.0243 0.0072; neighbours 3 H at 1.20–1.24 Å, 1 N at 1.57 Å
B ×4 at 0.6865 0.0087 0.3649; neighbours 3 H at 1.21–1.24 Å, 1 N at 1.57 Å
B ×4 at 0.5950 0.1576 0.2398; neighbours 3 H at 1.20–1.24 Å, 1 N at 1.57 Å
B ×4 at 0.8817 0.2698 0.1828; neighbours 3 H at 1.22 Å, 1 N at 1.55 Å, 1 U at 2.62 Å
B ×4 at 0.0188 0.4535 0.2129; neighbours 3 H at 1.23 Å, 1 N at 1.55 Å, 1 U at 2.62 Å
H ×4 at 0.8447 0.8484 0.8851; neighbours 1 C at 1.09 Å
H ×4 at 0.9124 0.8200 0.9986; neighbours 1 C at 1.09 Å
H ×4 at 0.8105 0.7126 0.9483; neighbours 1 C at 1.09 Å
H ×4 at 0.6209 0.7732 0.9286; neighbours 1 C at 1.09 Å
H ×4 at 0.5803 0.9231 0.9678; neighbours 1 C at 1.09 Å
H ×4 at 0.6536 0.9114 0.8676; neighbours 1 C at 1.09 Å
H ×4 at 0.6668 0.8941 0.1328; neighbours 1 B at 1.23 Å, 1 U at 2.43 Å
H ×4 at 0.8242 0.8360 0.1452; neighbours 1 B at 1.23 Å, 1 U at 2.43 Å
H ×4 at 0.7040 0.7209 0.0934; neighbours 1 B at 1.20 Å
H ×4 at 0.8730 0.0283 0.0571; neighbours 1 B at 1.24 Å, 1 U at 2.39 Å
H ×4 at 0.7134 0.0798 0.0474; neighbours 1 B at 1.24 Å, 1 U at 2.40 Å
H ×4 at 0.7940 0.0733 0.9328; neighbours 1 B at 1.20 Å
H ×4 at 0.5765 0.1561 0.4783; neighbours 1 C at 1.09 Å
H ×4 at 0.6581 0.2521 0.4112; neighbours 1 C at 1.09 Å
H ×4 at 0.5118 0.2581 0.3910; neighbours 1 C at 1.09 Å
H ×4 at 0.4121 0.0875 0.3175; neighbours 1 C at 1.09 Å
H ×4 at 0.4820 0.9500 0.2839; neighbours 1 C at 1.09 Å
H ×4 at 0.4739 0.9830 0.4044; neighbours 1 C at 1.09 Å
H ×4 at 0.7705 0.0740 0.3657; neighbours 1 B at 1.24 Å, 1 U at 2.40 Å
H ×4 at 0.6886 0.9278 0.3031; neighbours 1 B at 1.24 Å, 1 U at 2.41 Å
H ×4 at 0.6830 0.9595 0.4402; neighbours 1 B at 1.21 Å
H ×4 at 0.5999 0.0722 0.1822; neighbours 1 B at 1.24 Å, 1 U at 2.42 Å
H ×4 at 0.6812 0.2173 0.2466; neighbours 1 B at 1.22 Å, 1 U at 2.43 Å
H ×4 at 0.5184 0.2254 0.2159; neighbours 1 B at 1.20 Å
H ×4 at 0.7386 0.4596 0.1620; neighbours 1 C at 1.09 Å
H ×4 at 0.8161 0.4716 0.2736; neighbours 1 C at 1.09 Å
H ×4 at 0.8323 0.5864 0.1852; neighbours 1 C at 1.09 Å
H ×4 at 0.9144 0.5271 0.0470; neighbours 1 C at 1.09 Å
H ×4 at 0.9671 0.3723 0.0356; neighbours 1 C at 1.09 Å
H ×4 at 0.8228 0.3981 0.0282; neighbours 1 C at 1.09 Å
H ×4 at 0.7936 0.2449 0.1361; neighbours 1 B at 1.24 Å, 1 U at 2.32 Å
H ×4 at 0.9515 0.1981 0.1588; neighbours 1 B at 1.22 Å, 1 U at 2.60 Å
H ×4 at 0.8689 0.2499 0.2653; neighbours 1 B at 1.23 Å, 1 U at 2.46 Å
H ×4 at 0.0957 0.3874 0.1935; neighbours 1 B at 1.23 Å, 1 U at 2.52 Å
H ×4 at 0.0374 0.5615 0.1880; neighbours 1 B at 1.23 Å, 1 U at 2.41 Å
H ×4 at 0.0190 0.4543 0.2986; neighbours 1 B at 1.23 Å, 1 U at 2.44 Å
C ×4 at 0.8347 0.8109 0.9545; neighbours 3 H at 1.09 Å, 1 N at 1.48 Å
C ×4 at 0.6442 0.8717 0.9363; neighbours 3 H at 1.09 Å, 1 N at 1.48 Å
C ×4 at 0.5826 0.1974 0.4094; neighbours 3 H at 1.09 Å, 1 N at 1.48 Å
C ×4 at 0.4813 0.0245 0.3358; neighbours 3 H at 1.09 Å, 1 N at 1.48 Å
C ×4 at 0.8172 0.4877 0.1988; neighbours 3 H at 1.09 Å, 1 N at 1.48 Å
C ×4 at 0.9023 0.4282 0.0618; neighbours 3 H at 1.09 Å, 1 N at 1.48 Å
N ×4 at 0.7491 0.8828 0.9973; neighbours 2 C at 1.48 Å, 2 B at 1.57 Å
N ×4 at 0.5848 0.0967 0.3386; neighbours 2 C at 1.48 Å, 2 B at 1.57 Å
N ×4 at 0.9058 0.4100 0.1644; neighbours 2 C at 1.48 Å, 2 B at 1.55 Å
Volume 463.7 Å³ per formula unit, formation energy -11.49 eV per formula unit